## Relaxed crystal structures (calculated, machine-learned potential, ±1.2 kcal/mol per atom)

Sr2CoHfO6
Space group Fm-3m (No. 225), 40 atoms in the conventional cell
Cell: a = 7.813 Å
Sr ×8; neighbours 12 O at 2.76 Å
Hf ×4; neighbours 6 O at 2.04 Å
Co ×4; neighbours 6 O at 1.87 Å
O ×24; neighbours 1 Co at 1.87 Å, 1 Hf at 2.04 Å, 4 Sr at 2.76 Å
Volume 119.2 Å³ per formula unit, formation energy −648 kcal/mol
Same arrangement of atoms: CrSn2NbO6, Ba2FeReO6, Rb2LiYI6, K2CuMoCl6

Ag2Hg
Space group P-3m1 (No. 164), 3 atoms in the conventional cell
Cell: a = 2.982 Å, c = 7.056 Å
Ag ×2; neighbours 9 Ag at 2.84–2.98 Å, 3 Hg at 2.95 Å
Hg ×1; neighbours 6 Ag at 2.95 Å, 6 Hg at 2.98 Å
Volume 54.3 Å³ per formula unit, formation energy 0 kcal/mol
Same arrangement of atoms: MgAl2, Cu2Zn, ZnAl2, Co2Zn